# Relaxed crystal structures (computed, machine-learned potential, ±0.05 eV per atom)

### KMgSb
Space group P4/nmm (No. 129), 6 atoms in the conventional cell
Cell: a = 4.777 Å, c = 8.165 Å
K ×2; neighbours 5 Sb at 3.60–3.63 Å, 4 Mg at 3.75 Å, 8 K at 4.14–4.78 Å
Mg ×2; neighbours 4 Sb at 2.90 Å, 4 Mg at 3.38 Å, 4 K at 3.75 Å
Sb ×2; neighbours 4 Mg at 2.90 Å, 5 K at 3.60–3.63 Å
Volume 93.1 Å³ per formula unit, formation energy -2.17 eV per formula unit

### CoAs2N6S6F18
Space group P2_1/c (No. 14), 66 atoms in the conventional cell
Cell: a = 9.351 Å, b = 8.746 Å, c = 15.835 Å, β = 125.51 °
Co ×2; neighbours 6 N at 2.07–2.09 Å
As ×4; neighbours 6 F at 1.72 Å
S ×4; neighbours 1 N at 1.43 Å, 1 F at 1.65 Å
S ×4; neighbours 1 N at 1.43 Å, 1 F at 1.63 Å
S ×4; neighbours 1 N at 1.43 Å, 1 F at 1.64 Å
N ×4; neighbours 1 S at 1.43 Å, 1 Co at 2.09 Å
N ×4; neighbours 1 S at 1.43 Å, 1 Co at 2.07 Å
N ×4; neighbours 1 S at 1.43 Å, 1 Co at 2.09 Å
F ×4; neighbours 1 As at 1.72 Å
F ×4; neighbours 1 As at 1.73 Å
F ×4; neighbours 1 As at 1.73 Å
F ×4; neighbours 1 As at 1.73 Å
F ×4; neighbours 1 As at 1.73 Å
F ×4; neighbours 1 As at 1.72 Å
F ×4; neighbours 1 S at 1.65 Å
F ×4; neighbours 1 S at 1.63 Å
F ×4; neighbours 1 S at 1.64 Å
Volume 527.1 Å³ per formula unit, formation energy -39.11 eV per formula unit

### Na5Zn2Ge2P5SO24
Space group P1 (No. 1), 117 atoms in the conventional cell
Cell: a = 8.531 Å, b = 8.540 Å, c = 21.135 Å, α = 90.86 °, β = 90.37 °, γ = 119.90 °
Na: neighbours 6 to 8 O at 2.21–2.93 Å
Zn: neighbours 5 to 6 O at 1.91–2.33 Å
Ge: neighbours 6 O at 1.80–2.17 Å
P: neighbours 4 O at 1.48–1.60 Å
S: neighbours 4 O at 1.44–1.51 Å
O: neighbours 0 to 1 S at 1.44–1.51 Å, 0 to 1 Zn at 1.91–2.33 Å, 0 to 3 Na at 2.21–2.93 Å, 0 to 1 P at 1.48–1.60 Å, 0 to 1 Ge at 1.80–2.17 Å
Volume 444.8 Å³ per formula unit, formation energy -88.30 eV per formula unit

### C
Space group P6/mmm (No. 191), 2 atoms in the conventional cell
Cell: a = 2.456 Å, c = 3.480 Å
C ×2; neighbours 3 C at 1.42 Å
Volume 9.1 Å³ per formula unit, formation energy 0.01 eV per formula unit